Relaxed crystal structures (computed, machine-learned potential, ±0.03 eV per atom)

### ZnMnGe2O6
Space group C2/c (No. 15), 40 atoms in the conventional cell
Cell: a = 9.959 Å, b = 9.425 Å, c = 5.467 Å, β = 109.15 °
Mn ×4; neighbours 6 O at 2.13–2.28 Å
Zn ×4; neighbours 4 O at 1.92–2.04 Å
Ge ×8; neighbours 4 O at 1.72–1.76 Å
O ×8; neighbours 2 Ge at 1.76 Å
O ×8; neighbours 1 Ge at 1.72 Å, 1 Zn at 1.92 Å, 1 Mn at 2.16 Å
O ×8; neighbours 1 Ge at 1.75 Å, 1 Zn at 2.04 Å, 2 Mn at 2.13–2.28 Å
Volume 121.2 Å³ per formula unit, formation energy -20.05 eV per formula unit

---

### Zr3SO9
Space group P-3 (No. 147), 26 atoms in the conventional cell
Cell: a = 6.295 Å, c = 9.571 Å
Zr ×6; neighbours 8 O at 2.06–2.42 Å
S ×2; neighbours 4 O at 1.46–1.54 Å
O ×6; neighbours 1 S at 1.46 Å, 1 Zr at 2.42 Å
O ×6; neighbours 4 Zr at 2.06–2.32 Å
O ×2; neighbours 3 Zr at 2.12 Å
O ×2; neighbours 1 S at 1.54 Å, 3 Zr at 2.33 Å
O ×2; neighbours 3 Zr at 2.12 Å
Volume 164.2 Å³ per formula unit, formation energy -38.11 eV per formula unit